## Relaxed crystal structures (computed, ±0.7 kcal/mol per atom)

NiCl
Space group P6_3mc (No. 186), 4 atoms in the conventional cell
Cell: a = 3.633 Å, c = 6.579 Å
Ni ×2 at 0.3333 0.6667 0.3604
Cl ×2 at 0.3333 0.6667 0.0146
Volume 37.6 Å³ per formula unit, formation energy -14 kcal/mol

---

Ni3Cl4
Space group C2/m (No. 12), 14 atoms in the conventional cell
Cell: a = 9.620 Å, b = 7.737 Å, c = 3.562 Å, β = 96.96 °
Ni ×4 at 0.7500 0.2500 0.5000
Ni ×2 at 0.5000 0.0000 0.0000
Cl ×4 at 0.5000 0.7873 0.5000
Cl ×4 at 0.7468 0.0000 0.1388
Volume 131.6 Å³ per formula unit, formation energy -110 kcal/mol

---

NiCl2O2
Space group P-1 (No. 2), 10 atoms in the conventional cell
Cell: a = 6.252 Å, b = 6.313 Å, c = 6.543 Å, α = 77.48 °, β = 77.87 °, γ = 66.19 °
Ni ×1 at 0.0000 0.5000 0.0000
Ni ×1 at 0.0000 0.5000 0.5000
Cl ×2 at 0.2152 0.2651 0.7683
Cl ×2 at 0.7616 0.7116 0.7661
O ×2 at 0.2745 0.7889 0.5647
O ×2 at 0.7736 0.2748 0.5743
Volume 114.2 Å³ per formula unit, formation energy -55 kcal/mol

---

NiCl2O4
Space group P1 (No. 1), 21 atoms in the conventional cell
Cell: a = 5.767 Å, b = 6.304 Å, c = 12.514 Å, α = 78.30 °, β = 86.15 °, γ = 86.51 °
Ni ×1 at 0.0159 0.3825 0.5769
Ni ×1 at 0.5330 0.0309 0.6620
Ni ×1 at 0.8230 0.1840 0.1475
Cl ×1 at 0.0149 0.4595 0.1214
Cl ×1 at 0.4707 0.0239 0.0295
Cl ×1 at 0.4031 0.3509 0.5582
Cl ×1 at 0.9086 0.0460 0.5850
Cl ×1 at 0.9064 0.4732 0.7257
Cl ×1 at 0.9181 0.5959 0.4335
O ×1 at 0.0052 0.9572 0.9315
O ×1 at 0.9528 0.8691 0.8601
O ×1 at 0.3027 0.0141 0.3754
O ×1 at 0.5106 0.9976 0.3838
O ×1 at 0.4463 0.7975 0.6427
O ×1 at 0.4623 0.0377 0.7910
O ×1 at 0.5261 0.5535 0.9400
O ×1 at 0.3782 0.5299 0.8801
O ×1 at 0.9583 0.9520 0.1898
O ×1 at 0.5309 0.1265 0.1345
O ×1 at 0.4777 0.4623 0.2813
O ×1 at 0.4552 0.6559 0.2499
Volume 148.0 Å³ per formula unit, formation energy -9 kcal/mol

---

NiCl2O8
Space group R-3 (No. 148), 33 atoms in the conventional cell
Cell: a = 4.733 Å, c = 21.341 Å
Ni ×3 at 0.0000 0.0000 0.0000
Cl ×6 at 0.0000 0.0000 0.2525
O ×6 at 0.0000 0.0000 0.1870
O ×18 at 0.9856 0.7055 0.2765
Volume 138.0 Å³ per formula unit, formation energy -44 kcal/mol

---

NiCl2O2
Space group P-1 (No. 2), 5 atoms in the conventional cell
Cell: a = 3.351 Å, b = 5.606 Å, c = 6.149 Å, α = 64.58 °, β = 89.71 °, γ = 90.00 °
Ni ×1 at 0.5000 0.0000 0.0000
Cl ×2 at 0.0016 0.3050 0.8237
O ×2 at 0.4932 0.0865 0.3990
Volume 104.3 Å³ per formula unit, formation energy -55 kcal/mol